## Crystal structures (computed, ±0.03 eV/atom)

CeErS3
Space group Pnma (No. 62), 60 atoms in the conventional cell
Cell: a = 16.370 Å, b = 3.953 Å, c = 21.164 Å
Ce ×4 at 0.8382 0.2500 0.7461
Ce ×4 at 0.1703 0.2500 0.9131
Ce ×4 at 0.1941 0.7500 0.5781
Er ×4 at 0.5569 0.2500 0.0705
Er ×4 at 0.5660 0.7500 0.4204
Er ×4 at 0.0954 0.7500 0.7493
S ×4 at 0.4624 0.7500 0.3184
S ×4 at 0.7907 0.2500 0.9833
S ×4 at 0.4403 0.7500 0.0584
S ×4 at 0.4466 0.7500 0.8051
S ×4 at 0.0441 0.7500 0.9478
S ×4 at 0.7691 0.2500 0.1784
S ×4 at 0.3401 0.2500 0.9376
S ×4 at 0.1778 0.2500 0.6836
S ×4 at 0.6476 0.2500 0.3513
Volume 114.1 Å³ per formula unit, formation energy -2.454 eV/atom

---

CeErS3
Space group P2_1/m (No. 11), 40 atoms in the conventional cell
Cell: a = 10.940 Å, b = 3.954 Å, c = 21.407 Å, β = 101.39 °
Ce ×2 at 0.1963 0.7500 0.2668
Ce ×2 at 0.5890 0.7500 0.3639
Ce ×2 at 0.8074 0.7500 0.2336
Ce ×2 at 0.7011 0.7500 0.0374
Er ×2 at 0.9462 0.7500 0.9160
Er ×2 at 0.5304 0.7500 0.8514
Er ×2 at 0.6796 0.7500 0.5459
Er ×2 at 0.0239 0.7500 0.5886
S ×2 at 0.4149 0.7500 0.5366
S ×2 at 0.2943 0.7500 0.8648
S ×2 at 0.7542 0.7500 0.8229
S ×2 at 0.8622 0.7500 0.4644
S ×2 at 0.9946 0.7500 0.7198
S ×2 at 0.2497 0.7500 0.6734
S ×2 at 0.6254 0.7500 0.6634
S ×2 at 0.1435 0.7500 0.0140
S ×2 at 0.4424 0.7500 0.0556
S ×2 at 0.5361 0.7500 0.2294
S ×2 at 0.9534 0.7500 0.1352
S ×2 at 0.1568 0.7500 0.4010
Volume 113.5 Å³ per formula unit, formation energy -2.452 eV/atom